## Crystal structures of KNa4Cl5 (calculated, ±1.5 kcal/mol)

1) Immm, 235.2 Å³ per formula unit, energy above the lowest 2.4 kcal/mol
   K: 6 Cl at 2.89–3.02 Å
   Na: 6 Cl at 2.79–2.90 Å
   Na: 6 Cl at 2.76–2.90 Å
   Cl: 4 Na at 2.76–2.90 Å, 2 K at 3.02 Å
   Cl: 6 Na at 2.79–2.90 Å
   Cl: 2 K at 2.89 Å, 4 Na at 2.90 Å

2) C2/m, 234.0 Å³ per formula unit, energy above the lowest 1.4 kcal/mol
   K: 6 Cl at 2.98–3.01 Å
   Na: 6 Cl at 2.76–2.86 Å
   Na: 6 Cl at 2.76–2.94 Å
   Cl: 5 Na at 2.76–2.86 Å, 1 K at 2.98 Å
   Cl: 4 Na at 2.76–2.94 Å, 2 K at 3.01 Å
   Cl: 6 Na at 2.82 Å

3) I4/mmm, 237.7 Å³ per formula unit, energy above the lowest 4.4 kcal/mol
   K: 6 Cl at 2.89–3.02 Å
   Na: 6 Cl at 2.77–2.96 Å
   Na: 6 Cl at 2.73–2.89 Å
   Cl: 5 Na at 2.73–2.89 Å, 1 K at 3.02 Å
   Cl: 4 K at 2.89 Å, 2 Na at 2.96 Å
   Cl: 6 Na at 2.75–2.89 Å

4) R-3m, 232.5 Å³ per formula unit, energy above the lowest 0.0 kcal/mol
   K: 6 Cl at 3.04 Å
   Na: 6 Cl at 2.81 Å
   Na: 6 Cl at 2.81 Å
   Cl: 3 Na at 2.81 Å, 3 K at 3.04 Å
   Cl: 6 Na at 2.81 Å
   Cl: 6 Na at 2.81 Å